Crystal structures (computed, ±0.05 eV/atom)

Nb3V3Ge2
Space group R32 (No. 155), 24 atoms in the conventional cell
Cell: a = 7.013 Å, c = 8.595 Å
Nb ×9 at 0.5829 0.9162 0.6667
V ×9 at 0.7488 0.7488 0.5000
Ge ×6 at 0.3333 0.6667 0.4122
Volume 122.0 Å³ per formula unit, formation energy -0.325 eV/atom
Same arrangement of atoms: Nb3V3Ir2, Nb3V3Si2, Cr3Mo3Si2

Zr2Nb3Ge4
Space group Pnma (No. 62), 36 atoms in the conventional cell
Cell: a = 6.828 Å, b = 13.396 Å, c = 6.899 Å
Zr ×8 at 0.8542 0.8760 0.1673
Nb ×8 at 0.0230 0.9089 0.6774
Nb ×4 at 0.6790 0.7500 0.4971
Ge ×4 at 0.8234 0.7500 0.8427
Ge ×4 at 0.0506 0.7500 0.4022
Ge ×8 at 0.8016 0.0420 0.9738
Volume 157.8 Å³ per formula unit, formation energy -0.628 eV/atom

NdGe
Space group Cmcm (No. 63), 8 atoms in the conventional cell
Cell: a = 4.404 Å, b = 10.964 Å, c = 4.026 Å
Nd ×4 at 0.0000 0.3605 0.7500
Ge ×4 at 0.0000 0.0793 0.7500
Volume 48.6 Å³ per formula unit, formation energy -0.976 eV/atom

Nd5Ge4
Space group Pnma (No. 62), 36 atoms in the conventional cell
Cell: a = 7.812 Å, b = 15.020 Å, c = 7.905 Å
Nd ×8 at 0.8780 0.1153 0.1608
Nd ×8 at 0.5208 0.4002 0.8194
Nd ×4 at 0.7920 0.7500 0.9971
Ge ×8 at 0.2818 0.5444 0.5327
Ge ×4 at 0.4168 0.7500 0.8926
Ge ×4 at 0.6809 0.7500 0.3684
Volume 231.9 Å³ per formula unit, formation energy -0.937 eV/atom